Relaxed crystal structures (computed, machine-learned potential, ±1.2 kcal/mol per atom)

### GaAsO6
Space group Pbca (No. 61), 64 atoms in the conventional cell
Cell: a = 8.733 Å, b = 9.751 Å, c = 10.094 Å
Ga ×8 at 0.3925 0.2089 0.6137; neighbours 5 O at 1.86–2.22 Å
As ×8 at 0.0680 0.3690 0.6587; neighbours 4 O at 1.67 Å
O ×8 at 0.4747 0.0361 0.6567; neighbours 1 As at 1.67 Å, 1 Ga at 1.88 Å
O ×8 at 0.2471 0.3480 0.6045; neighbours 1 As at 1.67 Å, 1 Ga at 1.86 Å
O ×8 at 0.4394 0.2828 0.9332; neighbours 1 As at 1.68 Å, 1 Ga at 1.87 Å
O ×8 at 0.1614 0.0706 0.5313
O ×8 at 0.2864 0.1387 0.8017; neighbours 1 Ga at 2.22 Å
O ×8 at 0.0553 0.3060 0.8124; neighbours 1 As at 1.67 Å, 1 Ga at 1.86 Å
Volume 107.5 Å³ per formula unit, formation energy -124 kcal/mol

### KCu2H3S2O10
Space group Cm (No. 8), 36 atoms in the conventional cell
Cell: a = 8.936 Å, b = 6.237 Å, c = 7.562 Å, β = 117.72 °
K ×2 at 0.5024 0.0000 0.5010; neighbours 12 O at 2.71–3.54 Å
Cu ×4 at 0.7490 0.7544 0.0037; neighbours 6 O at 1.93–2.35 Å
H ×2 at 0.7916 0.5000 0.7743; neighbours 1 O at 0.98 Å
H ×2 at 0.7035 0.0000 0.2192; neighbours 1 O at 0.97 Å
H ×2 at 0.9714 0.5000 0.9822; neighbours 1 O at 1.04 Å
S ×2 at 0.9206 0.0000 0.7118; neighbours 4 O at 1.45–1.49 Å
S ×2 at 0.5824 0.5000 0.2898; neighbours 4 O at 1.45–1.49 Å
O ×4 at 0.0292 0.8050 0.7710; neighbours 1 S at 1.49 Å, 1 Cu at 1.97 Å, 1 K at 2.72 Å
O ×4 at 0.4743 0.6952 0.2300; neighbours 1 S at 1.49 Å, 1 Cu at 1.97 Å, 1 K at 2.72 Å
O ×2 at 0.8138 0.0000 0.4979; neighbours 1 S at 1.45 Å, 3 K at 2.79–3.54 Å
O ×2 at 0.6891 0.5000 0.5042; neighbours 1 S at 1.45 Å, 3 K at 2.81–3.53 Å
O ×2 at 0.8401 0.5000 0.9206; neighbours 2 H at 0.98–1.04 Å, 2 Cu at 2.01 Å
O ×2 at 0.6567 0.0000 0.0742; neighbours 1 H at 0.97 Å, 2 Cu at 1.93 Å
O ×2 at 0.3168 0.5000 0.8170; neighbours 1 S at 1.48 Å, 2 Cu at 2.35 Å, 1 K at 2.71 Å
O ×2 at 0.1877 0.0000 0.1862; neighbours 1 S at 1.48 Å, 2 Cu at 2.33 Å, 1 K at 2.71 Å
Volume 186.5 Å³ per formula unit, formation energy -606 kcal/mol

### Li3V4O5F7
Space group P1 (No. 1), 19 atoms in the conventional cell
Cell: a = 5.641 Å, b = 5.704 Å, c = 6.000 Å, α = 100.04 °, β = 97.77 °, γ = 97.75 °
Li ×1 at 0.5971 0.3241 0.1412; neighbours 4 F at 1.98–2.25 Å, 2 O at 2.05–2.23 Å
Li ×1 at 0.1251 0.5841 0.3165; neighbours 4 F at 1.87–2.16 Å, 1 O at 2.02 Å
Li ×1 at 0.6499 0.8406 0.3663; neighbours 5 F at 1.83–2.09 Å
V ×1 at 0.2999 0.1477 0.6259; neighbours 4 O at 1.91–2.16 Å, 3 F at 2.02–2.18 Å
V ×1 at 0.8455 0.3909 0.6579; neighbours 4 O at 1.75–2.03 Å, 2 F at 1.93–2.00 Å
V ×1 at 0.3814 0.6956 0.8619; neighbours 3 F at 1.98 Å, 4 O at 2.02–2.12 Å
V ×1 at 0.0234 0.9913 0.9877; neighbours 3 O at 1.75–1.90 Å, 3 F at 1.91–2.02 Å
O ×1 at 0.3358 0.0620 0.9372; neighbours 3 V at 1.83–2.12 Å, 1 Li at 2.05 Å
O ×1 at 0.9502 0.1003 0.7089; neighbours 3 V at 1.89–2.09 Å
O ×1 at 0.5969 0.4276 0.7998; neighbours 3 V at 1.75–2.16 Å, 1 Li at 2.23 Å
O ×1 at 0.0253 0.6840 0.8923; neighbours 3 V at 1.75–2.03 Å
O ×1 at 0.1815 0.4424 0.6018; neighbours 3 V at 1.91–2.02 Å, 1 Li at 2.02 Å
F ×1 at 0.5869 0.1802 0.4172; neighbours 2 Li at 1.98–2.00 Å, 2 V at 2.00–2.18 Å
F ×1 at 0.8130 0.5998 0.4378; neighbours 3 Li at 1.83–2.25 Å, 1 V at 1.93 Å
F ×1 at 0.4451 0.8344 0.5908; neighbours 1 Li at 1.89 Å, 2 V at 1.98–2.05 Å
F ×1 at 0.9403 0.2869 0.1335; neighbours 1 V at 1.91 Å, 2 Li at 1.93–1.98 Å
F ×1 at 0.3853 0.5740 0.1543; neighbours 3 Li at 1.87–2.09 Å, 1 V at 1.99 Å
F ×1 at 0.1247 0.9630 0.3170; neighbours 2 V at 2.02 Å, 1 Li at 2.16 Å
F ×1 at 0.6927 0.8708 0.0520; neighbours 1 Li at 1.97 Å, 2 V at 1.99–2.01 Å
Volume 185.9 Å³ per formula unit, formation energy -1240 kcal/mol

Relaxed crystal structures (±3 kJ/mol per atom)

TiS2
Space group P-1 (No. 2), 6 atoms in the conventional cell
Cell: a = 3.376 Å, b = 5.886 Å, c = 6.174 Å, α = 108.46 °, β = 90.42 °, γ = 90.02 °
Ti ×2 at 0.2706 0.2500 0.5002; neighbours 6 S at 2.36–2.48 Å
S ×2 at 0.2512 0.5016 0.2573; neighbours 3 Ti at 2.36–2.48 Å
S ×2 at 0.7422 0.0018 0.2574; neighbours 3 Ti at 2.36–2.48 Å
Volume 58.2 Å³ per formula unit, formation energy −407 kJ/mol

---

Zr2Te4Cl2O11
Space group P-1 (No. 2), 38 atoms in the conventional cell
Cell: a = 7.786 Å, b = 9.369 Å, c = 10.271 Å, α = 110.64 °, β = 108.02 °, γ = 98.52 °
Zr ×2 at 0.6244 0.8903 0.8906; neighbours 7 O at 2.01–2.29 Å
Zr ×2 at 0.8859 0.6114 0.6186; neighbours 7 O at 2.00–2.29 Å
Te ×2 at 0.2577 0.5058 0.7934; neighbours 3 O at 1.82–1.92 Å, 1 Cl at 2.81 Å
Te ×2 at 0.9878 0.7328 0.9986; neighbours 4 O at 1.83–2.06 Å
Te ×2 at 0.7849 0.9746 0.2631; neighbours 3 O at 1.82–1.93 Å, 1 Cl at 2.78 Å
Te ×2 at 0.4789 0.7663 0.4684; neighbours 3 O at 1.84 Å
Cl ×2 at 0.1022 0.8802 0.3706; neighbours 1 Te at 2.78 Å
Cl ×2 at 0.6362 0.3938 0.8933; neighbours 1 Te at 2.81 Å
O ×2 at 0.5073 0.8618 0.6687; neighbours 1 Te at 1.86 Å, 1 Zr at 2.08 Å
O ×2 at 0.6707 0.6694 0.4867; neighbours 1 Te at 1.85 Å, 1 Zr at 2.08 Å
O ×2 at 0.5888 0.9922 0.1087; neighbours 1 Te at 1.91 Å, 2 Zr at 2.12–2.23 Å
O ×2 at 0.8270 0.8656 0.0831; neighbours 2 Te at 1.93–2.06 Å, 1 Zr at 2.23 Å
O ×2 at 0.0726 0.6105 0.8322; neighbours 2 Te at 1.92–2.05 Å, 1 Zr at 2.23 Å
O ×2 at 0.8173 0.7415 0.8231; neighbours 1 Te at 1.92 Å, 2 Zr at 2.29 Å
O ×2 at 0.1124 0.4947 0.6012; neighbours 1 Te at 1.90 Å, 2 Zr at 2.13–2.23 Å
O ×2 at 0.2859 0.5886 0.4102; neighbours 1 Te at 1.84 Å, 1 Zr at 2.00 Å
O ×2 at 0.4468 0.6783 0.8420; neighbours 1 Te at 1.82 Å, 1 Zr at 2.04 Å
O ×2 at 0.1753 0.9130 0.0572; neighbours 1 Te at 1.83 Å, 1 Zr at 2.01 Å
O ×2 at 0.9357 0.1734 0.3259; neighbours 1 Te at 1.82 Å, 1 Zr at 2.05 Å
Volume 319.2 Å³ per formula unit, formation energy −3582 kJ/mol